# Relaxed crystal structures (computed, from a machine-learned potential, ±3 kJ/mol per atom)

Sm3NS3
Space group Pnma (No. 62), 28 atoms in the conventional cell
Cell: a = 11.949 Å, b = 3.923 Å, c = 12.762 Å
Sm ×4 at 0.5412 0.2500 0.6477; neighbours 2 N at 2.32 Å, 5 S at 2.81–3.21 Å
Sm ×4 at 0.7221 0.2500 0.3652; neighbours 1 N at 2.29 Å, 6 S at 2.77–3.06 Å
Sm ×4 at 0.0815 0.2500 0.3729; neighbours 1 N at 2.22 Å, 6 S at 2.79–3.73 Å
S ×4 at 0.7297 0.7500 0.1973; neighbours 5 Sm at 2.79–2.91 Å
S ×4 at 0.9154 0.7500 0.3957; neighbours 6 Sm at 2.81–3.21 Å
S ×4 at 0.8617 0.2500 0.9975; neighbours 6 Sm at 2.77–3.73 Å
N ×4 at 0.9550 0.7500 0.7976; neighbours 4 Sm at 2.22–2.32 Å
Volume 149.6 Å³ per formula unit, formation energy −1497 kJ/mol

TaNS
Space group P2_1/c (No. 14), 12 atoms in the conventional cell
Cell: a = 5.413 Å, b = 5.574 Å, c = 5.368 Å, β = 98.58 °
Ta ×4 at 0.8424 0.4797 0.7232; neighbours 4 N at 2.08–2.21 Å, 4 S at 2.49–3.11 Å
S ×4 at 0.6004 0.1099 0.7858; neighbours 4 Ta at 2.49–3.11 Å
N ×4 at 0.9479 0.7388 0.9964; neighbours 4 Ta at 2.08–2.21 Å
Volume 40.0 Å³ per formula unit, formation energy −269 kJ/mol

TaNS2
Space group Cmc2_1 (No. 36), 16 atoms in the conventional cell
Cell: a = 3.309 Å, b = 5.726 Å, c = 18.555 Å
Ta ×4 at 0.0000 0.4992 0.7463; neighbours 6 S at 2.46 Å
S ×4 at 0.0000 0.1660 0.6623; neighbours 3 Ta at 2.46 Å
S ×4 at 0.0000 0.1656 0.8304; neighbours 3 Ta at 2.47 Å
N ×4 at 0.0000 0.8392 0.5103
Volume 87.9 Å³ per formula unit, formation energy 142 kJ/mol

Tb3NS3
Space group Pnma (No. 62), 28 atoms in the conventional cell
Cell: a = 11.862 Å, b = 3.830 Å, c = 12.690 Å
Tb ×4 at 0.0448 0.7500 0.6447; neighbours 2 N at 2.28 Å, 5 S at 2.77–3.28 Å
Tb ×4 at 0.2171 0.7500 0.3619; neighbours 1 N at 2.26 Å, 6 S at 2.73–3.01 Å
Tb ×4 at 0.5732 0.7500 0.3710; neighbours 1 N at 2.18 Å, 5 S at 2.75–2.92 Å
S ×4 at 0.2271 0.2500 0.1935; neighbours 5 Tb at 2.77–2.87 Å
S ×4 at 0.4093 0.2500 0.3992; neighbours 6 Tb at 2.75–3.28 Å
S ×4 at 0.3647 0.7500 0.9943; neighbours 5 Tb at 2.73–2.91 Å
N ×4 at 0.4608 0.2500 0.7977; neighbours 4 Tb at 2.18–2.28 Å
Volume 144.1 Å³ per formula unit, formation energy −1517 kJ/mol

TeN2S3
Space group P2_1/c (No. 14), 24 atoms in the conventional cell
Cell: a = 8.079 Å, b = 8.011 Å, c = 10.105 Å, β = 127.65 °
Te ×4 at 0.5334 0.0908 0.2523; neighbours 3 S at 2.38–2.80 Å
S ×4 at 0.0862 0.2465 0.8620; neighbours 2 N at 1.57 Å
S ×4 at 0.4491 0.2027 0.4229; neighbours 1 N at 1.72 Å, 1 Te at 2.38 Å
S ×4 at 0.2216 0.6517 0.6280; neighbours 1 N at 1.72 Å, 2 Te at 2.59–2.80 Å
N ×4 at 0.7931 0.7046 0.7105; neighbours 2 S at 1.57–1.72 Å
N ×4 at 0.8837 0.3654 0.2669; neighbours 2 S at 1.58–1.72 Å
Volume 129.4 Å³ per formula unit, formation energy 388 kJ/mol

TeN2S3
Space group Pnma (No. 62), 24 atoms in the conventional cell
Cell: a = 11.018 Å, b = 9.335 Å, c = 5.181 Å
Te ×4 at 0.8109 0.7500 0.2711; neighbours 2 S at 2.40 Å
S ×4 at 0.0651 0.7500 0.7701; neighbours 2 N at 1.57 Å
S ×8 at 0.6600 0.5660 0.3176; neighbours 1 N at 1.68 Å, 1 Te at 2.40 Å
N ×8 at 0.5971 0.6016 0.6069; neighbours 2 S at 1.57–1.68 Å
Volume 133.2 Å³ per formula unit, formation energy 338 kJ/mol